# Crystal structures (calculated, ±0.03 eV/atom)

LiFe2Si2O8
Space group P1 (No. 1), 78 atoms in the conventional cell
Cell: a = 10.330 Å, b = 10.350 Å, c = 11.368 Å, α = 90.30 °, β = 90.09 °, γ = 119.93 °
Li: neighbours 4 O at 1.93–2.18 Å
Fe: neighbours 4 O at 1.74–1.89 Å
Si: neighbours 4 O at 1.59–1.69 Å
O: neighbours 1 Si at 1.59–1.69 Å, 1 Fe at 1.74–1.89 Å, 0 to 1 Li at 1.93–2.18 Å
Volume 175.5 Å³ per formula unit, formation energy -2.212 eV/atom

Li3Fe4Si6O20
Space group P1 (No. 1), 33 atoms in the conventional cell
Cell: a = 5.338 Å, b = 5.419 Å, c = 16.382 Å, α = 92.16 °, β = 91.03 °, γ = 119.13 °
Li ×1 at 0.1590 0.5357 0.4476; neighbours 4 O at 1.90–2.11 Å
Li ×1 at 0.5635 0.4263 0.7413; neighbours 4 O at 2.02–2.31 Å
Li ×1 at 0.6285 0.4557 0.0517; neighbours 4 O at 1.88–2.16 Å
Fe ×1 at 0.1981 0.2027 0.5818; neighbours 5 O at 1.84–2.23 Å
Fe ×1 at 0.9858 0.1437 0.0749; neighbours 5 O at 1.75–1.97 Å
Fe ×1 at 0.0001 0.7904 0.9176; neighbours 5 O at 1.83–2.23 Å
Fe ×1 at 0.8227 0.8476 0.4189; neighbours 5 O at 1.87–2.10 Å
Si ×1 at 0.8739 0.0096 0.7509; neighbours 4 O at 1.60–1.65 Å
Si ×1 at 0.5392 0.8565 0.5955; neighbours 4 O at 1.60–1.64 Å
Si ×1 at 0.6802 0.1419 0.9041; neighbours 4 O at 1.59–1.66 Å
Si ×1 at 0.3101 0.8035 0.1013; neighbours 4 O at 1.61–1.66 Å
Si ×1 at 0.4874 0.1922 0.3989; neighbours 4 O at 1.61–1.65 Å
Si ×1 at 0.1463 0.9901 0.2494; neighbours 4 O at 1.58–1.67 Å
O ×1 at 0.1491 0.2086 0.7011; neighbours 1 Si at 1.60 Å, 1 Fe at 1.98 Å, 1 Li at 2.02 Å
O ×1 at 0.0473 0.1497 0.1806; neighbours 1 Si at 1.67 Å, 1 Fe at 1.75 Å
O ×1 at 0.6064 0.7980 0.6886; neighbours 2 Si at 1.63 Å, 1 Li at 2.13 Å
O ×1 at 0.3735 0.8711 0.9120; neighbours 1 Si at 1.59 Å, 1 Fe at 1.83 Å
O ×1 at 0.8253 0.9169 0.5460; neighbours 1 Si at 1.64 Å, 2 Fe at 1.90–2.10 Å
O ×1 at 0.9230 0.0932 0.9550; neighbours 1 Si at 1.66 Å, 2 Fe at 1.96–1.97 Å
O ×1 at 0.2676 0.5688 0.5605; neighbours 1 Si at 1.60 Å, 1 Fe at 1.88 Å, 1 Li at 1.90 Å
O ×1 at 0.3022 0.5149 0.0679; neighbours 1 Si at 1.62 Å, 1 Fe at 1.91 Å, 1 Li at 1.94 Å
O ×1 at 0.4963 0.9017 0.4134; neighbours 1 Si at 1.62 Å, 1 Fe at 1.90 Å, 1 Li at 2.03 Å
O ×1 at 0.7677 0.1950 0.8081; neighbours 2 Si at 1.64 Å, 1 Li at 2.31 Å
O ×1 at 0.2279 0.7827 0.1960; neighbours 2 Si at 1.61 Å
O ×1 at 0.4998 0.1316 0.5968; neighbours 1 Si at 1.60 Å, 1 Fe at 1.84 Å
O ×1 at 0.7023 0.4301 0.9411; neighbours 1 Si at 1.60 Å, 1 Li at 1.88 Å, 1 Fe at 1.88 Å
O ×1 at 0.7738 0.4763 0.4309; neighbours 1 Si at 1.61 Å, 1 Fe at 1.92 Å, 1 Li at 1.93 Å
O ×1 at 0.0466 0.8296 0.0537; neighbours 1 Si at 1.66 Å, 2 Fe at 1.90–2.23 Å, 1 Li at 2.16 Å
O ×1 at 0.2075 0.1712 0.4460; neighbours 1 Si at 1.65 Å, 2 Fe at 1.97–2.23 Å, 1 Li at 2.11 Å
O ×1 at 0.6081 0.0873 0.0841; neighbours 1 Si at 1.63 Å, 1 Fe at 1.90 Å, 1 Li at 2.04 Å
O ×1 at 0.4299 0.2172 0.3019; neighbours 2 Si at 1.61–1.64 Å
O ×1 at 0.8962 0.7860 0.8079; neighbours 1 Si at 1.61 Å, 1 Fe at 1.87 Å, 1 Li at 2.13 Å
O ×1 at 0.8856 0.8428 0.3073; neighbours 1 Si at 1.58 Å, 1 Fe at 1.87 Å
Volume 413.3 Å³ per formula unit, formation energy -2.486 eV/atom

Li2FeSiO4
Space group Pnma (No. 62), 32 atoms in the conventional cell
Cell: a = 10.564 Å, b = 6.271 Å, c = 5.006 Å
Li ×8 at 0.6692 0.9943 0.2093; neighbours 4 O at 1.92–2.02 Å
Fe ×4 at 0.0821 0.2500 0.7004; neighbours 4 O at 1.97–2.09 Å
Si ×4 at 0.9164 0.2500 0.1956; neighbours 4 O at 1.63 Å
O ×4 at 0.9098 0.2500 0.8695; neighbours 1 Si at 1.63 Å, 2 Li at 1.92 Å, 1 Fe at 2.01 Å
O ×4 at 0.5648 0.2500 0.2160; neighbours 1 Si at 1.63 Å, 2 Li at 1.95 Å, 1 Fe at 2.09 Å
O ×8 at 0.8439 0.0381 0.3082; neighbours 1 Si at 1.63 Å, 2 Li at 1.93–2.02 Å, 1 Fe at 1.97 Å
Volume 82.9 Å³ per formula unit, formation energy -2.513 eV/atom

---

# Crystal structures (±3 kJ/mol per atom)

### LiFe2Si2O8
Space group P1 (No. 1), 39 atoms in the conventional cell
Cell: a = 8.535 Å, b = 8.539 Å, c = 8.553 Å, α = 107.74 °, β = 107.86 °, γ = 108.47 °
Li ×1 at 0.7699 0.5388 0.9421; neighbours 4 O at 1.93–1.99 Å
Li ×1 at 0.5411 0.9413 0.7691; neighbours 4 O at 1.92–2.05 Å
Li ×1 at 0.0683 0.2272 0.4605; neighbours 4 O at 1.93–2.06 Å
Fe ×1 at 0.8722 0.2826 0.1055; neighbours 4 O at 1.81–1.89 Å
Fe ×1 at 0.7856 0.3836 0.5643; neighbours 4 O at 1.74–1.84 Å
Fe ×1 at 0.5658 0.7939 0.3736; neighbours 4 O at 1.75–1.84 Å
Fe ×1 at 0.2652 0.0936 0.8593; neighbours 4 O at 1.82–1.88 Å
Fe ×1 at 0.3883 0.5653 0.8034; neighbours 4 O at 1.82–1.88 Å
Fe ×1 at 0.1041 0.8638 0.2827; neighbours 4 O at 1.82–1.88 Å
Si ×1 at 0.8931 0.1350 0.7180; neighbours 4 O at 1.60–1.67 Å
Si ×1 at 0.6077 0.4337 0.1966; neighbours 4 O at 1.60–1.64 Å
Si ×1 at 0.7329 0.9030 0.1303; neighbours 4 O at 1.61–1.66 Å
Si ×1 at 0.4289 0.2024 0.6173; neighbours 4 O at 1.61–1.63 Å
Si ×1 at 0.2139 0.6116 0.4411; neighbours 4 O at 1.61–1.65 Å
Si ×1 at 0.1307 0.7128 0.9080; neighbours 4 O at 1.60–1.68 Å
O ×1 at 0.7140 0.0376 0.0347; neighbours 1 Si at 1.62 Å, 1 Fe at 1.87 Å, 1 Li at 2.01 Å
O ×1 at 0.9103 0.2543 0.5967; neighbours 1 Si at 1.67 Å, 1 Fe at 1.78 Å, 1 Li at 2.06 Å
O ×1 at 0.9349 0.2679 0.9193; neighbours 1 Si at 1.60 Å, 1 Fe at 1.81 Å
O ×1 at 0.7419 0.4215 0.0995; neighbours 1 Si at 1.62 Å, 1 Fe at 1.87 Å, 1 Li at 1.93 Å
O ×1 at 0.9628 0.6087 0.6918; neighbours 1 Si at 1.68 Å, 1 Fe at 1.74 Å
O ×1 at 0.9447 0.9742 0.2701; neighbours 1 Si at 1.61 Å, 1 Fe at 1.88 Å, 1 Li at 1.95 Å
O ×1 at 0.6477 0.3514 0.3459; neighbours 1 Si at 1.63 Å, 1 Fe at 1.76 Å
O ×1 at 0.6692 0.6519 0.3164; neighbours 1 Si at 1.64 Å, 1 Fe at 1.75 Å
O ×1 at 0.6427 0.3464 0.6857; neighbours 1 Si at 1.63 Å, 1 Fe at 1.84 Å, 1 Li at 1.97 Å
O ×1 at 0.3950 0.3267 0.0508; neighbours 1 Si at 1.60 Å, 1 Fe at 1.84 Å
O ×1 at 0.6194 0.9230 0.2565; neighbours 1 Si at 1.66 Å, 1 Fe at 1.75 Å
O ×1 at 0.3354 0.0577 0.4039; neighbours 1 Si at 1.61 Å, 1 Fe at 1.83 Å
O ×1 at 0.6793 0.9695 0.6138; neighbours 1 Si at 1.65 Å, 1 Fe at 1.84 Å, 1 Li at 2.05 Å
O ×1 at 0.4195 0.0930 0.7424; neighbours 1 Si at 1.62 Å, 1 Fe at 1.88 Å, 1 Li at 1.92 Å
O ×1 at 0.6391 0.6926 0.9730; neighbours 1 Si at 1.62 Å, 1 Fe at 1.88 Å, 1 Li at 1.99 Å
O ×1 at 0.3492 0.6468 0.3397; neighbours 1 Si at 1.65 Å, 1 Fe at 1.75 Å
O ×1 at 0.3166 0.3235 0.6472; neighbours 1 Si at 1.63 Å, 1 Fe at 1.85 Å, 1 Li at 1.93 Å
O ×1 at 0.3523 0.6827 0.6533; neighbours 1 Si at 1.62 Å, 1 Fe at 1.87 Å, 1 Li at 1.97 Å
O ×1 at 0.0677 0.3939 0.3432; neighbours 1 Si at 1.63 Å, 1 Fe at 1.89 Å, 1 Li at 1.98 Å
O ×1 at 0.0352 0.0517 0.7109; neighbours 1 Si at 1.60 Å, 1 Fe at 1.83 Å
O ×1 at 0.0282 0.7073 0.0384; neighbours 1 Si at 1.62 Å, 1 Fe at 1.87 Å, 1 Li at 1.94 Å
O ×1 at 0.2511 0.6020 0.9235; neighbours 1 Si at 1.61 Å, 1 Fe at 1.82 Å
O ×1 at 0.1028 0.7299 0.4128; neighbours 1 Si at 1.61 Å, 1 Fe at 1.82 Å
O ×1 at 0.2461 0.9172 0.9394; neighbours 1 Si at 1.60 Å, 1 Fe at 1.82 Å
Volume 168.0 Å³ per formula unit, formation energy -2802 kJ/mol

### Li3FeSi6O15
Space group P2_1/c (No. 14), 100 atoms in the conventional cell
Cell: a = 10.890 Å, b = 9.851 Å, c = 14.386 Å, β = 129.67 °
Li ×4 at 0.4731 0.9988 0.2417; neighbours 4 O at 1.89–2.27 Å
Li ×4 at 0.0065 0.1923 0.5616; neighbours 4 O at 1.88–2.15 Å
Li ×4 at 0.3357 0.2591 0.9434; neighbours 4 O at 1.99–2.15 Å
Fe ×4 at 0.3223 0.2569 0.1632; neighbours 6 O at 1.96–2.02 Å
Si ×4 at 0.6469 0.1949 0.4513; neighbours 4 O at 1.57–1.63 Å
Si ×4 at 0.3823 0.8148 0.3495; neighbours 4 O at 1.59–1.64 Å
Si ×4 at 0.2249 0.5024 0.4691; neighbours 4 O at 1.57–1.65 Å
Si ×4 at 0.7379 0.4910 0.7208; neighbours 4 O at 1.58–1.65 Å
Si ×4 at 0.1084 0.0473 0.4249; neighbours 4 O at 1.58–1.64 Å
Si ×4 at 0.8597 0.9442 0.7722; neighbours 4 O at 1.58–1.66 Å
O ×4 at 0.7975 0.0931 0.5054; neighbours 2 Si at 1.63 Å, 1 Li at 2.11 Å
O ×4 at 0.2658 0.9369 0.2626; neighbours 2 Si at 1.61 Å
O ×4 at 0.7370 0.3395 0.4942; neighbours 2 Si at 1.61 Å
O ×4 at 0.2930 0.6713 0.2923; neighbours 2 Si at 1.61 Å
O ×4 at 0.5126 0.1721 0.3119; neighbours 1 Si at 1.57 Å, 1 Li at 1.89 Å, 1 Fe at 1.98 Å
O ×4 at 0.5488 0.8336 0.3789; neighbours 1 Si at 1.59 Å, 1 Fe at 2.00 Å, 2 Li at 2.13–2.27 Å
O ×4 at 0.3656 0.4261 0.2575; neighbours 1 Si at 1.58 Å, 1 Li at 1.89 Å, 1 Fe at 2.01 Å
O ×4 at 0.6956 0.5855 0.4142; neighbours 1 Si at 1.57 Å, 1 Fe at 1.96 Å, 1 Li at 1.97 Å
O ×4 at 0.1255 0.1621 0.5087; neighbours 1 Si at 1.58 Å, 1 Li at 1.90 Å, 1 Fe at 2.02 Å
O ×4 at 0.8336 0.8085 0.8162; neighbours 1 Si at 1.58 Å, 1 Li at 1.88 Å, 1 Fe at 2.01 Å
O ×4 at 0.9278 0.5117 0.8321; neighbours 2 Si at 1.62 Å, 1 Li at 2.15 Å
O ×4 at 0.0334 0.0108 0.8681; neighbours 2 Si at 1.61 Å
O ×4 at 0.7050 0.9512 0.0986; neighbours 2 Si at 1.65 Å, 1 Li at 2.12 Å
O ×4 at 0.1682 0.4013 0.8514; neighbours 2 Si at 1.64–1.66 Å, 1 Li at 1.99 Å
O ×4 at 0.4300 0.8263 0.4828; neighbours 2 Si at 1.63 Å, 1 Li at 2.15 Å
Volume 297.0 Å³ per formula unit, formation energy -6990 kJ/mol

### LiFeSiO4
Space group Pna2_1 (No. 33), 56 atoms in the conventional cell
Cell: a = 7.806 Å, b = 18.406 Å, c = 5.086 Å
Li ×4 at 0.4446 0.0425 0.4377; neighbours 3 O at 1.82–1.90 Å
Li ×4 at 0.9301 0.2682 0.2952; neighbours 3 O at 1.82–2.05 Å
Fe ×4 at 0.5154 0.5718 0.3039; neighbours 5 O at 1.81–2.11 Å
Fe ×4 at 0.3382 0.8333 0.2450; neighbours 5 O at 1.88–2.06 Å
Si ×4 at 0.1736 0.6787 0.2376; neighbours 4 O at 1.60–1.64 Å
Si ×4 at 0.2769 0.4325 0.2340; neighbours 4 O at 1.56–1.67 Å
O ×4 at 0.4669 0.2012 0.9599; neighbours 1 Si at 1.63 Å, 1 Li at 1.82 Å, 1 Fe at 1.98 Å
O ×4 at 0.6900 0.5939 0.0383; neighbours 1 Si at 1.64 Å, 2 Fe at 1.96–2.06 Å
O ×4 at 0.9434 0.0175 0.1361; neighbours 1 Si at 1.67 Å, 2 Fe at 1.94–1.99 Å
O ×4 at 0.3113 0.3651 0.0257; neighbours 1 Si at 1.65 Å, 2 Fe at 1.93–2.11 Å
O ×4 at 0.0394 0.6425 0.0264; neighbours 1 Si at 1.64 Å, 2 Li at 1.90–2.04 Å, 1 Fe at 1.97 Å
O ×4 at 0.7493 0.7503 0.0828; neighbours 1 Si at 1.64 Å, 1 Fe at 1.88 Å, 1 Li at 2.05 Å
O ×4 at 0.3241 0.6266 0.3353; neighbours 1 Si at 1.60 Å, 1 Fe at 1.81 Å
O ×4 at 0.6043 0.0267 0.1842; neighbours 1 Si at 1.56 Å, 2 Li at 1.82 Å
Volume 91.3 Å³ per formula unit, formation energy -1610 kJ/mol

### LiFeSiO4
Space group P2_1 (No. 4), 28 atoms in the conventional cell
Cell: a = 5.171 Å, b = 11.059 Å, c = 5.855 Å, β = 91.74 °
Li ×2 at 0.0600 0.6691 0.2565; neighbours 4 O at 1.91–2.12 Å
Li ×2 at 0.5643 0.3307 0.2822; neighbours 4 O at 1.90–2.21 Å
Fe ×2 at 0.0805 0.4224 0.5120; neighbours 4 O at 1.87 Å
Fe ×2 at 0.5648 0.0780 0.0148; neighbours 4 O at 1.84–1.88 Å
Si ×2 at 0.0689 0.9136 0.9923; neighbours 4 O at 1.63 Å
Si ×2 at 0.5778 0.5866 0.4892; neighbours 4 O at 1.63 Å
O ×2 at 0.1112 0.0662 0.5233; neighbours 1 Si at 1.63 Å, 1 Fe at 1.88 Å, 1 Li at 1.95 Å
O ×2 at 0.0831 0.5422 0.0073; neighbours 1 Si at 1.63 Å, 1 Fe at 1.87 Å, 1 Li at 2.03 Å
O ×2 at 0.0122 0.8388 0.7555; neighbours 1 Si at 1.63 Å, 1 Fe at 1.87 Å, 1 Li at 2.21 Å
O ×2 at 0.0038 0.3379 0.7800; neighbours 1 Si at 1.63 Å, 1 Fe at 1.88 Å, 1 Li at 1.91 Å
O ×2 at 0.6202 0.4361 0.0121; neighbours 1 Si at 1.63 Å, 1 Fe at 1.84 Å, 1 Li at 1.99 Å
O ×2 at 0.5304 0.1601 0.7347; neighbours 1 Si at 1.63 Å, 1 Fe at 1.88 Å, 1 Li at 2.12 Å
O ×2 at 0.5649 0.9543 0.5068; neighbours 1 Si at 1.64 Å, 1 Fe at 1.87 Å, 1 Li at 1.97 Å
O ×2 at 0.5055 0.6622 0.7170; neighbours 1 Si at 1.63 Å, 1 Fe at 1.87 Å, 1 Li at 1.90 Å
Volume 83.7 Å³ per formula unit, formation energy -1640 kJ/mol